# V5As3 polymorphs (calculated, ±5 kJ/mol)

A) Pnma, 113.6 Å³ per formula unit, energy above the lowest 0.0 kJ/mol; a = 9.335 Å, b = 7.588 Å, c = 6.416 Å
   V (0.719, 0.250, 0.159): 5 As at 2.47–2.68 Å, 12 V at 2.58–3.81 Å
   V (0.754, 0.250, 0.694): 6 As at 2.52–2.66 Å, 12 V at 2.69–3.81 Å
   V (0.990, 0.250, 0.974): 5 As at 2.52–2.55 Å, 10 V at 2.61–3.81 Å
   V (0.926, 0.443, 0.298): 5 As at 2.49–2.73 Å, 10 V at 2.58–3.78 Å
   As (0.514, 0.250, 0.916): 8 V at 2.47–2.66 Å
   As (0.672, 0.013, 0.429): 9 V at 2.52–2.73 Å
B) I4/mcm, 109.9 Å³ per formula unit, energy above the lowest 4.3 kJ/mol; a = 9.446 Å, c = 4.928 Å
   V (0.726, 0.577, 0.000): 6 As at 2.50–2.80 Å, 9 V at 2.64–3.18 Å
   V (0.000, 0.500, 0.750): 10 V at 2.46–2.96 Å, 4 As at 2.51 Å
   As (0.164, 0.336, 0.500): 10 V at 2.50–2.80 Å
   As (0.000, 0.000, 0.750): 2 As at 2.46 Å, 8 V at 2.57 Å

---

# V5Ge3 polymorphs (±1.2 kcal/mol)

a) P6_3/mcm, 112.3 Å³ per formula unit, relative energy 9.0 kcal/mol
   V: 5 Ge at 2.49–2.70 Å, 10 V at 3.03–3.07 Å
   V: 8 V at 2.47–3.07 Å, 6 Ge at 2.55 Å
   Ge: 9 V at 2.49–2.70 Å
b) I4/mcm, 110.4 Å³ per formula unit, relative energy 0.0 kcal/mol
   V: 6 Ge at 2.52–2.76 Å, 9 V at 2.67–3.24 Å
   V: 10 V at 2.42–2.96 Å, 4 Ge at 2.54 Å
   Ge: 10 V at 2.52–2.76 Å
   Ge: 2 Ge at 2.42 Å, 8 V at 2.59 Å